Crystal structures (computed, ±1.2 kcal/mol per atom)

Ag2La4Se7
Space group Pc (No. 7), 26 atoms in the conventional cell
Cell: a = 7.494 Å, b = 12.517 Å, c = 7.906 Å, β = 108.96 °
La ×2 at 0.1816 0.7055 0.7871; neighbours 8 Se at 2.98–3.57 Å
La ×2 at 0.5509 0.4378 0.9439; neighbours 8 Se at 2.93–3.63 Å
La ×2 at 0.9832 0.3561 0.7316; neighbours 8 Se at 3.00–3.40 Å
La ×2 at 0.4776 0.8726 0.2349; neighbours 6 Se at 2.89–3.14 Å
Ag ×2 at 0.7006 0.1919 0.2668; neighbours 5 Se at 2.71–3.07 Å
Ag ×2 at 0.0847 0.9567 0.6012; neighbours 3 Se at 2.59–2.71 Å
Se ×2 at 0.5622 0.3333 0.5873; neighbours 5 La at 2.98–3.13 Å
Se ×2 at 0.8516 0.2048 0.9885; neighbours 2 Ag at 2.63–2.79 Å, 4 La at 3.03–3.63 Å
Se ×2 at 0.8236 0.5732 0.8142; neighbours 5 La at 2.98–3.25 Å, 1 Ag at 3.07 Å
Se ×2 at 0.0453 0.8402 0.0349; neighbours 2 Ag at 2.59–2.79 Å, 3 La at 3.00–3.14 Å
Se ×2 at 0.3326 0.7515 0.4745; neighbours 4 La at 2.90–3.09 Å, 1 Ag at 3.05 Å
Se ×2 at 0.2322 0.4941 0.1030; neighbours 6 La at 2.98–3.57 Å
Se ×2 at 0.4237 0.0862 0.3479; neighbours 2 Ag at 2.71 Å, 3 La at 2.89–3.12 Å
Volume 350.7 Å³ per formula unit, formation energy -518 kcal/mol

CdH8C2N4S2Br2
Space group Pnma (No. 62), 76 atoms in the conventional cell
Cell: a = 12.601 Å, b = 13.524 Å, c = 5.941 Å
Cd ×4 at 0.1521 0.7500 0.7201; neighbours 2 S at 2.52 Å, 2 Br at 2.62–2.68 Å
H ×8 at 0.1216 0.1560 0.6150; neighbours 1 N at 1.01 Å
H ×8 at 0.1061 0.1194 0.8938; neighbours 1 N at 1.01 Å
H ×8 at 0.1381 0.0439 0.3382; neighbours 1 N at 1.01 Å
H ×8 at 0.1296 0.9178 0.3911; neighbours 1 N at 1.01 Å
C ×8 at 0.1204 0.0076 0.6670; neighbours 2 N at 1.32 Å, 1 S at 1.73 Å
S ×8 at 0.1067 0.9187 0.8732; neighbours 1 C at 1.73 Å, 1 Cd at 2.52 Å
Br ×4 at 0.3647 0.7500 0.7415; neighbours 1 Cd at 2.68 Å
Br ×4 at 0.1170 0.7500 0.2855; neighbours 1 Cd at 2.62 Å
N ×8 at 0.1196 0.1015 0.7315; neighbours 2 H at 1.01 Å, 1 C at 1.33 Å
N ×8 at 0.1316 0.9880 0.4502; neighbours 2 H at 1.01 Å, 1 C at 1.32 Å
Volume 253.1 Å³ per formula unit, formation energy -152 kcal/mol

KAuCl3
Space group Pm-3m (No. 221), 5 atoms in the conventional cell
Cell: a = 5.015 Å
K ×1 at 0.5000 0.5000 0.5000; neighbours 12 Cl at 3.55 Å
Au ×1 at 0.0000 0.0000 0.0000; neighbours 6 Cl at 2.51 Å
Cl ×3 at 0.5000 0.0000 0.0000; neighbours 2 Au at 2.51 Å, 4 K at 3.55 Å
Volume 126.1 Å³ per formula unit, formation energy -118 kcal/mol
Same arrangement of atoms: HgSiO3, NaGeO3, SmPuO3, RbCuO3

EuAl3B4O12
Space group C2/c (No. 15), 80 atoms in the conventional cell
Cell: a = 7.202 Å, b = 9.307 Å, c = 11.040 Å, β = 103.15 °
Eu ×4 at 0.5000 0.4637 0.2500; neighbours 12 O at 2.34–3.11 Å
Al ×8 at 0.5558 0.2504 0.5286; neighbours 6 O at 1.84–1.94 Å
Al ×4 at 0.5000 0.9113 0.2500; neighbours 6 O at 1.85–1.93 Å
B ×8 at 0.6932 0.1866 0.2219; neighbours 3 O at 1.36–1.38 Å
B ×8 at 0.2508 0.9714 0.0046; neighbours 3 O at 1.37 Å
O ×8 at 0.4066 0.5972 0.0646; neighbours 1 B at 1.37 Å, 1 Al at 1.88 Å, 1 Eu at 2.36 Å
O ×8 at 0.3403 0.7641 0.2951; neighbours 1 B at 1.38 Å, 2 Al at 1.92 Å, 2 Eu at 3.03–3.11 Å
O ×8 at 0.5604 0.2606 0.1379; neighbours 1 B at 1.36 Å, 1 Al at 1.84 Å, 1 Eu at 2.35 Å
O ×8 at 0.2503 0.8803 0.4976; neighbours 1 B at 1.38 Å, 2 Al at 1.92–1.94 Å, 1 Eu at 3.01 Å
O ×8 at 0.6888 0.0421 0.2406; neighbours 1 B at 1.36 Å, 1 Al at 1.85 Å, 1 Eu at 2.34 Å
O ×8 at 0.4031 0.8967 0.0737; neighbours 1 B at 1.37 Å, 2 Al at 1.89–1.92 Å
Volume 180.2 Å³ per formula unit, formation energy -1461 kcal/mol

MgEr2V2O8
Space group C2 (No. 5), 26 atoms in the conventional cell
Cell: a = 9.420 Å, b = 7.051 Å, c = 6.354 Å, β = 128.93 °
Er ×4 at 0.7844 0.5149 0.4223; neighbours 8 O at 2.24–2.93 Å
Mg ×2 at 0.5000 0.2357 0.0000; neighbours 6 O at 1.94–2.33 Å
V ×4 at 0.7775 0.9818 0.1471; neighbours 4 O at 1.72–1.87 Å
O ×4 at 0.5307 0.4656 0.8330; neighbours 1 V at 1.73 Å, 1 Mg at 2.06 Å, 2 Er at 2.35–2.93 Å
O ×4 at 0.7561 0.1936 0.3021; neighbours 1 V at 1.87 Å, 1 Mg at 1.94 Å, 2 Er at 2.35–2.37 Å
O ×4 at 0.7224 0.8179 0.2860; neighbours 1 V at 1.72 Å, 2 Er at 2.24–2.35 Å
O ×4 at 0.4208 0.0436 0.2110; neighbours 1 V at 1.87 Å, 2 Er at 2.25–2.38 Å, 1 Mg at 2.33 Å
Volume 164.2 Å³ per formula unit, formation energy -920 kcal/mol

Na5LiFe2C2P2O14
Space group Pm (No. 6), 26 atoms in the conventional cell
Cell: a = 5.028 Å, b = 6.691 Å, c = 8.790 Å, β = 91.41 °
Na ×2 at 0.7481 0.7462 0.2569; neighbours 7 O at 2.31–2.79 Å
Na ×2 at 0.2564 0.2481 0.7390; neighbours 7 O at 2.28–2.80 Å
Na ×1 at 0.7703 0.0000 0.9143; neighbours 6 O at 2.26–2.64 Å
Li ×1 at 0.2327 0.5000 0.1076; neighbours 4 O at 1.97–2.16 Å
Fe ×1 at 0.2280 0.0000 0.3518; neighbours 6 O at 2.03–2.22 Å
Fe ×1 at 0.7792 0.5000 0.6393; neighbours 5 O at 2.03–2.14 Å
P ×1 at 0.2912 0.5000 0.4066; neighbours 4 O at 1.53 Å
P ×1 at 0.7134 0.0000 0.5849; neighbours 4 O at 1.53–1.55 Å
C ×1 at 0.2734 0.0000 0.0599; neighbours 3 O at 1.28 Å
C ×1 at 0.7193 0.5000 0.9499; neighbours 3 O at 1.28–1.30 Å
O ×1 at 0.6203 0.5000 0.0826; neighbours 1 C at 1.28 Å, 1 Li at 1.97 Å, 2 Na at 2.33 Å
O ×1 at 0.0442 0.0000 0.1217; neighbours 1 C at 1.29 Å, 1 Fe at 2.20 Å, 3 Na at 2.26–2.57 Å
O ×1 at 0.4809 0.0000 0.1486; neighbours 1 C at 1.29 Å, 1 Fe at 2.22 Å, 3 Na at 2.35–2.55 Å
O ×2 at 0.2096 0.6820 0.3092; neighbours 1 P at 1.54 Å, 1 Li at 2.16 Å, 1 Fe at 2.16 Å, 2 Na at 2.39–2.79 Å
O ×1 at 0.8387 0.0000 0.4285; neighbours 1 P at 1.53 Å, 1 Fe at 2.09 Å, 2 Na at 2.31 Å
O ×1 at 0.5960 0.5000 0.4314; neighbours 1 P at 1.54 Å, 1 Fe at 2.03 Å, 2 Na at 2.39 Å
O ×1 at 0.4065 0.0000 0.5609; neighbours 1 P at 1.55 Å, 1 Fe at 2.03 Å, 2 Na at 2.41 Å
O ×1 at 0.1629 0.5000 0.5632; neighbours 1 P at 1.53 Å, 1 Fe at 2.06 Å, 2 Na at 2.33 Å
O ×2 at 0.7945 0.1842 0.6800; neighbours 1 P at 1.54 Å, 1 Fe at 2.14 Å, 3 Na at 2.41–2.80 Å
O ×1 at 0.5594 0.5000 0.8321; neighbours 1 C at 1.30 Å, 1 Fe at 2.05 Å, 2 Na at 2.40 Å
O ×1 at 0.9718 0.5000 0.9312; neighbours 1 C at 1.28 Å, 1 Li at 2.01 Å, 2 Na at 2.80 Å
O ×1 at 0.2949 0.0000 0.9156; neighbours 1 C at 1.28 Å, 4 Na at 2.28–2.64 Å
Volume 295.6 Å³ per formula unit, formation energy -1308 kcal/mol

Sr2Bi4Ti5O18
Space group P1 (No. 1), 58 atoms in the conventional cell
Cell: a = 5.452 Å, b = 5.471 Å, c = 24.356 Å, α = 83.59 °, β = 89.73 °, γ = 89.38 °
Sr ×1 at 0.5048 0.3547 0.2509; neighbours 12 O at 2.53–3.13 Å
Sr ×1 at 0.5002 0.5206 0.9180; neighbours 12 O at 2.52–3.18 Å
Sr ×1 at 0.0062 0.9448 0.0804; neighbours 12 O at 2.54–3.15 Å
Sr ×1 at 0.9947 0.0185 0.9175; neighbours 12 O at 2.52–3.07 Å
Ti ×1 at 0.5011 0.0643 0.8371; neighbours 6 O at 1.81–2.10 Å
Ti ×1 at 0.5028 0.9045 0.1661; neighbours 6 O at 1.82–2.17 Å
Ti ×1 at 0.0007 0.5636 0.8375; neighbours 6 O at 1.84–2.09 Å
Ti ×1 at 0.0114 0.3908 0.1660; neighbours 6 O at 1.80–2.18 Å
Ti ×1 at 0.4990 0.9859 0.9972; neighbours 6 O at 1.82–2.06 Å
Ti ×1 at 0.0014 0.4835 0.9982; neighbours 6 O at 1.82–2.07 Å
Ti ×1 at 0.5060 0.1460 0.6660; neighbours 6 O at 1.78–2.21 Å
Ti ×1 at 0.5126 0.8095 0.3384; neighbours 6 O at 1.74–2.38 Å
Ti ×1 at 0.0032 0.6478 0.6661; neighbours 6 O at 1.77–2.21 Å
Ti ×1 at 0.9974 0.3181 0.3385; neighbours 6 O at 1.74–2.39 Å
Bi ×1 at 0.5303 0.3235 0.4516; neighbours 6 O at 2.17–2.62 Å
Bi ×1 at 0.4888 0.7797 0.5553; neighbours 6 O at 2.17–2.59 Å
Bi ×1 at 0.9950 0.8190 0.4525; neighbours 6 O at 2.18–2.77 Å
Bi ×1 at 0.0310 0.2792 0.5561; neighbours 6 O at 2.17–2.57 Å
Bi ×1 at 0.5098 0.6577 0.7473; neighbours 6 O at 2.20–2.60 Å
Bi ×1 at 0.0284 0.8623 0.2671; neighbours 6 O at 2.22–2.59 Å
Bi ×1 at 0.0050 0.1593 0.7475; neighbours 6 O at 2.25–2.56 Å
Bi ×1 at 0.5301 0.4788 0.0880; neighbours 8 O at 2.20–2.88 Å
O ×1 at 0.2153 0.2626 0.8267; neighbours 2 Ti at 1.89–2.05 Å, 1 Bi at 2.37 Å, 2 Sr at 2.73–3.18 Å
O ×1 at 0.7687 0.1047 0.1613; neighbours 2 Ti at 1.82–2.07 Å, 2 Sr at 2.58–3.05 Å, 1 Bi at 2.87 Å
O ×1 at 0.2721 0.7627 0.8297; neighbours 2 Ti at 1.84–2.10 Å, 1 Bi at 2.50 Å, 2 Sr at 2.70–3.07 Å
O ×1 at 0.6976 0.5875 0.1635; neighbours 2 Ti at 2.01–2.03 Å, 1 Bi at 2.20 Å, 2 Sr at 2.58–3.15 Å
O ×1 at 0.4559 0.0077 0.9161; neighbours 2 Ti at 1.93–1.98 Å, 4 Sr at 2.52–2.94 Å
O ×1 at 0.5311 0.8854 0.0775; neighbours 2 Ti at 1.98–2.17 Å, 1 Bi at 2.21 Å, 2 Sr at 2.62–2.88 Å
O ×1 at 0.0332 0.4901 0.9158; neighbours 2 Ti at 1.91–2.01 Å, 4 Sr at 2.55–2.91 Å
O ×1 at 0.9380 0.4411 0.0776; neighbours 2 Ti at 1.95–2.18 Å, 1 Bi at 2.25 Å, 2 Sr at 2.73–2.79 Å
O ×1 at 0.2634 0.3785 0.6883; neighbours 2 Ti at 1.94–2.06 Å, 2 Bi at 2.27–2.60 Å
O ×1 at 0.7569 0.0623 0.3201; neighbours 2 Ti at 1.95–2.02 Å, 1 Bi at 2.31 Å, 1 Sr at 2.58 Å
O ×1 at 0.2295 0.8821 0.6867; neighbours 2 Ti at 1.90–2.12 Å, 2 Bi at 2.37–2.54 Å
O ×1 at 0.7528 0.5711 0.3180; neighbours 2 Ti at 1.94 Å, 1 Bi at 2.43 Å, 1 Sr at 2.53 Å
O ×1 at 0.2370 0.2036 0.0039; neighbours 2 Ti at 1.87–1.98 Å, 3 Sr at 2.55–2.94 Å
O ×1 at 0.7416 0.2145 0.9923; neighbours 2 Ti at 1.82–2.07 Å, 3 Sr at 2.60–2.85 Å
O ×1 at 0.2428 0.7094 0.0006; neighbours 2 Ti at 1.82–2.06 Å, 3 Sr at 2.74–2.83 Å, 1 Bi at 2.82 Å
O ×1 at 0.7446 0.7180 0.9882; neighbours 2 Ti at 1.89–2.00 Å, 3 Sr at 2.52–3.05 Å, 1 Bi at 2.88 Å
O ×1 at 0.5492 0.0513 0.7558; neighbours 2 Ti at 2.00–2.21 Å, 2 Bi at 2.20–2.56 Å
O ×1 at 0.4602 0.8654 0.2407; neighbours 2 Ti at 1.82–2.38 Å, 1 Bi at 2.44 Å, 2 Sr at 2.73–2.79 Å
O ×1 at 0.9382 0.5593 0.7558; neighbours 2 Ti at 2.02–2.21 Å, 2 Bi at 2.25–2.40 Å
O ×1 at 0.0236 0.3335 0.2403; neighbours 2 Ti at 1.80–2.39 Å, 1 Bi at 2.59 Å, 2 Sr at 2.64–2.84 Å
O ×1 at 0.2692 0.1648 0.1499; neighbours 2 Ti at 1.91–1.93 Å, 1 Bi at 2.59 Å, 2 Sr at 2.62–3.07 Å
O ×1 at 0.7225 0.3034 0.8427; neighbours 2 Ti at 1.81–2.09 Å, 2 Sr at 2.59–2.70 Å
O ×1 at 0.2201 0.6564 0.1543; neighbours 2 Ti at 1.85–2.11 Å, 2 Sr at 2.54–3.13 Å, 1 Bi at 2.59 Å
O ×1 at 0.7641 0.8010 0.8443; neighbours 2 Ti at 1.84–2.02 Å, 2 Sr at 2.59–2.66 Å
O ×1 at 0.4481 0.1687 0.5936; neighbours 1 Ti at 1.78 Å, 2 Bi at 2.42–2.50 Å
O ×1 at 0.5313 0.7611 0.4101; neighbours 1 Ti at 1.74 Å, 2 Bi at 2.49–2.77 Å
O ×1 at 0.0567 0.6638 0.5938; neighbours 1 Ti at 1.77 Å, 2 Bi at 2.39–2.59 Å
O ×1 at 0.9707 0.2756 0.4102; neighbours 1 Ti at 1.74 Å, 2 Bi at 2.60–2.62 Å
O ×1 at 0.2422 0.0573 0.3256; neighbours 2 Ti at 1.99 Å, 1 Bi at 2.22 Å, 1 Sr at 2.72 Å
O ×1 at 0.7861 0.3367 0.6704; neighbours 2 Ti at 1.87–2.08 Å, 1 Bi at 2.34 Å
O ×1 at 0.2441 0.5738 0.3238; neighbours 2 Ti at 1.95–2.02 Å, 1 Bi at 2.30 Å, 1 Sr at 2.65 Å
O ×1 at 0.7069 0.8338 0.6699; neighbours 2 Ti at 1.91–2.01 Å, 1 Bi at 2.29 Å
O ×1 at 0.2471 0.0149 0.5018; neighbours 4 Bi at 2.17–2.51 Å
O ×1 at 0.7673 0.5190 0.5027; neighbours 4 Bi at 2.17–2.51 Å
O ×1 at 0.2653 0.5165 0.5019; neighbours 4 Bi at 2.17–2.42 Å
O ×1 at 0.7467 0.0166 0.5030; neighbours 4 Bi at 2.18–2.57 Å
Volume 361.0 Å³ per formula unit, formation energy -1771 kcal/mol

LiMg14TiO16
Space group Pmmm (No. 47), 32 atoms in the conventional cell
Cell: a = 4.185 Å, b = 8.361 Å, c = 8.421 Å
Li ×1 at 0.0000 0.0000 0.0000; neighbours 6 O at 2.09–2.20 Å
Mg ×1 at 0.0000 0.5000 0.0000; neighbours 6 O at 2.02–2.13 Å
Mg ×1 at 0.0000 0.0000 0.5000; neighbours 6 O at 2.01–2.18 Å
Mg ×2 at 0.5000 0.5000 0.7564; neighbours 6 O at 2.05–2.16 Å
Mg ×2 at 0.5000 0.0000 0.7579; neighbours 6 O at 2.04–2.17 Å
Mg ×2 at 0.5000 0.7564 0.5000; neighbours 6 O at 2.04–2.14 Å
Mg ×2 at 0.5000 0.7573 0.0000; neighbours 6 O at 2.03–2.15 Å
Mg ×4 at 0.0000 0.7572 0.7598; neighbours 6 O at 2.03–2.19 Å
Ti ×1 at 0.0000 0.5000 0.5000; neighbours 6 O at 2.00–2.09 Å
O ×2 at 0.0000 0.7390 0.5000; neighbours 1 Ti at 2.00 Å, 5 Mg at 2.10–2.19 Å
O ×2 at 0.0000 0.7421 0.0000; neighbours 5 Mg at 2.02–2.10 Å, 1 Li at 2.16 Å
O ×4 at 0.5000 0.7487 0.7477; neighbours 6 Mg at 2.08–2.13 Å
O ×1 at 0.5000 0.5000 0.5000; neighbours 2 Ti at 2.09 Å, 4 Mg at 2.14–2.16 Å
O ×1 at 0.5000 0.5000 0.0000; neighbours 6 Mg at 2.05–2.15 Å
O ×1 at 0.5000 0.0000 0.5000; neighbours 6 Mg at 2.04–2.17 Å
O ×1 at 0.5000 0.0000 0.0000; neighbours 4 Mg at 2.03 Å, 2 Li at 2.09 Å
O ×2 at 0.0000 0.5000 0.7467; neighbours 1 Ti at 2.08 Å, 5 Mg at 2.09–2.15 Å
O ×2 at 0.0000 0.0000 0.7390; neighbours 5 Mg at 2.01–2.10 Å, 1 Li at 2.20 Å
Volume 294.6 Å³ per formula unit, formation energy -2267 kcal/mol

---

Crystal structures (±5 kJ/mol per atom)

### Mg2LaAg
Space group Fm-3m (No. 225), 16 atoms in the conventional cell
Cell: a = 7.213 Å
La ×4 at 0.5000 0.5000 0.5000
Mg ×8 at 0.2500 0.2500 0.7500
Ag ×4 at 0.0000 0.0000 0.0000
Volume 93.8 Å³ per formula unit, formation energy −38 kJ/mol

---

### Li21Mo11O32
Space group Cm (No. 8), 128 atoms in the conventional cell
Cell: a = 19.423 Å, b = 11.334 Å, c = 5.227 Å, β = 102.02 °
Li ×2 at 0.6233 0.0000 0.7564
Li ×4 at 0.4998 0.8681 0.4893
Li ×4 at 0.2511 0.1160 0.9898
Li ×4 at 0.7527 0.1153 0.9950
Li ×2 at 0.3670 0.0000 0.2527
Li ×4 at 0.3750 0.7501 0.2528
Li ×2 at 0.2532 0.0000 0.5085
Li ×4 at 0.6167 0.2520 0.7557
Li ×2 at 0.1228 0.0000 0.7513
Li ×2 at 0.0046 0.0000 0.0017
Li ×4 at 0.5030 0.2581 0.0046
Li ×4 at 0.5016 0.6170 0.5001
Li ×2 at 0.8746 0.0000 0.2485
Li ×2 at 0.7556 0.0000 0.5067
Mo ×2 at 0.4878 0.0000 0.9807
Mo ×4 at 0.3797 0.1331 0.7554
Mo ×4 at 0.7386 0.2495 0.4776
Mo ×4 at 0.6281 0.3639 0.2478
Mo ×4 at 0.6293 0.1379 0.2554
Mo ×4 at 0.3797 0.6380 0.7611
O ×2 at 0.5641 0.0000 0.3507
O ×4 at 0.4371 0.1266 0.1285
O ×2 at 0.4348 0.0000 0.5959
O ×4 at 0.3070 0.7523 0.8620
O ×2 at 0.3194 0.0000 0.8649
O ×4 at 0.3097 0.8669 0.3987
O ×4 at 0.1867 0.8747 0.6181
O ×4 at 0.6852 0.8750 0.6187
O ×4 at 0.6909 0.2480 0.0868
O ×2 at 0.1867 0.0000 0.1516
O ×4 at 0.5648 0.2511 0.3816
O ×2 at 0.0693 0.0000 0.3662
O ×4 at 0.5690 0.3739 0.9116
O ×4 at 0.5608 0.1215 0.9054
O ×4 at 0.4319 0.6278 0.0982
O ×2 at 0.9331 0.0000 0.6310
O ×4 at 0.4427 0.7460 0.6216
O ×2 at 0.8175 0.0000 0.8574
O ×4 at 0.8104 0.1313 0.4008
O ×2 at 0.6835 0.0000 0.1429
Volume 562.7 Å³ per formula unit, formation energy −13587 kJ/mol